## Rb2O2 polymorphs (calculated, ±0.6 kcal/mol)

1) Immm, 86.6 Å³ per formula unit, relative energy 0.0 kcal/mol
   Rb: 6 O at 2.80–2.85 Å
   O: 1 O at 1.53 Å, 6 Rb at 2.80–2.85 Å
2) P-1, 81.4 Å³ per formula unit, relative energy 4.5 kcal/mol
   Rb: 7 O at 2.72–3.50 Å
   O: 1 O at 1.53 Å, 7 Rb at 2.72–3.50 Å
3) I4/mmm, 96.4 Å³ per formula unit, relative energy 38.9 kcal/mol
   Rb: 6 O at 2.71–2.98 Å
   O: 6 Rb at 2.71–2.98 Å


## Rb2O3 polymorphs (±3 kJ/mol)

A) I-42d, 97.1 Å³ per formula unit, energy above the lowest 0.0 kJ/mol; a = 8.652 Å, c = 10.374 Å
   Rb (0.305, 0.551, 0.208): 10 O at 2.69–3.70 Å
   O (0.500, 0.000, 0.824): 1 O at 1.53 Å, 6 Rb at 2.69–2.93 Å
   O (0.223, 0.869, 0.435): 1 O at 1.34 Å, 7 Rb at 2.85–3.70 Å

B) I-42d, 96.9 Å³ per formula unit, energy above the lowest 2.2 kJ/mol; a = 9.196 Å, c = 9.163 Å
   Rb (0.056, 0.287, 0.938): 9 O at 2.70–3.31 Å
   O (0.322, 0.250, 0.125): 1 O at 1.34 Å, 6 Rb at 2.89–3.10 Å
   O (0.500, 0.500, 0.416): 1 O at 1.53 Å, 6 Rb at 2.70–3.00 Å
   O (0.468, 0.250, 0.125): 1 O at 1.34 Å, 6 Rb at 2.89–3.31 Å